Crystal structure (computed, ±1.2 kcal/mol per atom)

BeH8N2O10
Space group I-42d (No. 122), 84 atoms in the conventional cell
Cell: a = 11.573 Å, c = 6.102 Å
Be ×4 at 0.0000 0.0000 0.5000
H ×16 at 0.1123 0.3557 0.9032
H ×16 at 0.1395 0.0154 0.7617
N ×8 at 0.2500 0.1941 0.8750
O ×8 at 0.7500 0.8036 0.3750
O ×16 at 0.1580 0.1421 0.9101
O ×16 at 0.0346 0.3893 0.8951
Volume 204.3 Å³ per formula unit, formation energy -499 kcal/mol